# Crystal structures (calculated, ±0.05 eV per atom)

Co20As12O57
Space group P1 (No. 1), 178 atoms in the conventional cell
Cell: a = 13.196 Å, b = 13.228 Å, c = 13.709 Å, α = 106.33 °, β = 106.16 °, γ = 109.98 °
Co: neighbours 4 to 6 O at 1.77–2.26 Å
As: neighbours 4 O at 1.61–1.73 Å
O: neighbours 0 to 4 Co at 1.77–2.26 Å, 0 to 1 As at 1.61–1.73 Å
Volume 981.7 Å³ per formula unit, formation energy -113.37 eV per formula unit

BaCuEu2O5
Space group Pnma (No. 62), 36 atoms in the conventional cell
Cell: a = 12.299 Å, b = 5.713 Å, c = 7.204 Å
Ba ×4; neighbours 11 O at 2.61–3.27 Å
Eu ×4; neighbours 7 O at 2.31–2.41 Å
Eu ×4; neighbours 7 O at 2.34–2.37 Å
Cu ×4; neighbours 5 O at 1.98–2.23 Å
O ×8; neighbours 1 Cu at 2.02 Å, 3 Eu at 2.36–2.41 Å, 2 Ba at 2.96–3.07 Å
O ×4; neighbours 1 Cu at 2.23 Å, 2 Eu at 2.31–2.34 Å, 3 Ba at 2.61–2.86 Å
O ×8; neighbours 1 Cu at 1.98 Å, 3 Eu at 2.32–2.40 Å, 2 Ba at 3.06–3.27 Å
Volume 126.5 Å³ per formula unit, formation energy -25.12 eV per formula unit

Li4Co3Mn5O16
Space group Cm (No. 8), 56 atoms in the conventional cell
Cell: a = 9.732 Å, b = 5.636 Å, c = 9.174 Å, β = 90.34 °
Li ×2; neighbours 4 O at 1.89 Å
Li ×2; neighbours 4 O at 1.72–1.87 Å
Li ×2; neighbours 4 O at 1.71–1.91 Å
Li ×2; neighbours 4 O at 1.88–1.95 Å
Mn ×2; neighbours 6 O at 1.95–2.02 Å
Mn ×2; neighbours 6 O at 1.86–1.94 Å
Mn ×2; neighbours 6 O at 1.88–2.00 Å
Mn ×4; neighbours 6 O at 1.87–1.93 Å, 1 Mn at 2.78 Å
Co ×4; neighbours 6 O at 1.87–1.96 Å
Co ×2; neighbours 6 O at 1.88–1.95 Å
O ×4; neighbours 1 Li at 1.86 Å, 2 Mn at 1.92–1.95 Å, 1 Co at 1.95 Å
O ×2; neighbours 1 Li at 1.88 Å, 2 Co at 1.90 Å, 1 Mn at 1.96 Å
O ×2; neighbours 1 Mn at 1.86 Å, 2 Co at 1.87 Å, 1 Li at 1.89 Å
O ×2; neighbours 1 Li at 1.71 Å, 1 Mn at 1.86 Å, 2 Co at 1.87 Å
O ×2; neighbours 1 Li at 1.72 Å, 2 Mn at 1.87 Å, 1 Co at 1.88 Å
O ×4; neighbours 1 Li at 1.88 Å, 2 Mn at 1.91–1.95 Å, 1 Co at 1.92 Å
O ×2; neighbours 1 Li at 1.83 Å, 1 Mn at 1.88 Å, 2 Co at 1.95 Å
O ×2; neighbours 1 Li at 1.91 Å, 3 Mn at 1.93–2.02 Å
O ×4; neighbours 1 Li at 1.89 Å, 2 Mn at 1.91–1.98 Å, 1 Co at 1.91 Å
O ×2; neighbours 2 Mn at 1.88 Å, 1 Co at 1.88 Å, 1 Li at 1.95 Å
O ×4; neighbours 1 Li at 1.87 Å, 2 Mn at 1.93 Å, 1 Co at 1.96 Å
O ×2; neighbours 1 Li at 1.89 Å, 3 Mn at 1.92–2.00 Å
Volume 251.6 Å³ per formula unit, formation energy -52.33 eV per formula unit

Y2PtGe6
Space group Amm2 (No. 38), 18 atoms in the conventional cell
Cell: a = 4.072 Å, b = 4.005 Å, c = 21.680 Å
Y ×2; neighbours 10 Ge at 2.97–3.12 Å, 6 Y at 4.01–4.07 Å
Y ×2; neighbours 10 Ge at 3.08–3.37 Å, 4 Pt at 3.12 Å, 6 Y at 4.01–4.07 Å
Ge ×2; neighbours 5 Ge at 2.46–2.86 Å, 2 Pt at 2.47 Å, 2 Y at 3.32 Å
Ge ×2; neighbours 5 Ge at 2.46–2.86 Å, 2 Y at 2.98 Å
Ge ×2; neighbours 2 Pt at 2.46 Å, 5 Ge at 2.47–2.86 Å, 2 Y at 3.36 Å
Ge ×2; neighbours 5 Ge at 2.47–2.86 Å, 2 Y at 2.98 Å
Ge ×2; neighbours 1 Pt at 2.40 Å, 2 Ge at 2.53 Å, 6 Y at 3.08–3.12 Å
Ge ×2; neighbours 2 Ge at 2.53 Å, 6 Y at 2.97–3.37 Å
Pt ×2; neighbours 5 Ge at 2.40–2.47 Å, 4 Y at 3.12 Å
Volume 176.8 Å³ per formula unit, formation energy -5.23 eV per formula unit